## Mixtures of solids and their lowest-energy products at 0 K (computed, machine-learned potential)

8 LuBr3 + 15 Tb = 8 Lu + 3 Tb5Br8   -311 ± 80 kJ/mol
3 BiF3 + 3 Tl = Bi + TlF + 2 TlBiF4   -94 ± 30 kJ/mol
3 MoCl4 + Rh = 3 MoCl3 + RhCl3   -167 ± 30 kJ/mol
5 Y2O3 + 3 Dy2O3 = 2 Dy3Y5O12   -21 ± 60 kJ/mol
TbN + LuN: no products of lower energy found
7 TiBr4 + 6 Cd = 6 CdBr2 + Ti7Br16   -637 ± 80 kJ/mol
3 Li2O + 2 Tm = 6 Li + Tm2O3   -98 ± 20 kJ/mol
3 As2O5 + 10 Er = 6 As + 5 Er2O3   -6759 ± 60 kJ/mol


ReO2 + ThO2: no products of lower energy found
HF + CF4: no products of lower energy found
Sm2O3 + 2 Pm -> 2 Sm + Pm2O3   -0.17 ± 0.14 eV
ThSe2 + ReSe2: no products of lower energy found
CrI3 + MgI2: no products of lower energy found
WCl4 + Hg2Cl2: no products of lower energy found
V2O5 + CeO2: no products of lower energy found
6 PbS2 + 12 Ni -> 3 Ni3S2 + 4 PbS + Ni3Pb2S2   -8.12 ± 1 eV